## Crystal structures (calculated, machine-learned potential, ±3 kJ/mol per atom)

### BaSr7MnTi7O24
Space group R3m (No. 160), 120 atoms in the conventional cell
Cell: a = 11.002 Å, c = 13.497 Å
Ba ×3 at 0.3333 0.6667 0.9158; neighbours 12 O at 2.77–2.80 Å
Sr ×9 at 0.1652 0.8348 0.0860; neighbours 12 O at 2.69–2.82 Å
Sr ×9 at 0.9991 0.4996 0.2536; neighbours 12 O at 2.66–2.82 Å
Sr ×3 at 0.3333 0.6667 0.4195; neighbours 12 O at 2.69–2.81 Å
Ti ×9 at 0.1653 0.3306 0.8382; neighbours 6 O at 1.90–2.06 Å
Ti ×9 at 0.9992 0.4996 0.0056; neighbours 6 O at 1.88–2.02 Å
Ti ×3 at 0.3333 0.6667 0.1730; neighbours 6 O at 1.88–2.02 Å
Mn ×3 at 0.3333 0.6667 0.6682; neighbours 6 O at 1.88–1.95 Å
O ×9 at 0.8318 0.4159 0.4112; neighbours 1 Mn at 1.88 Å, 1 Ti at 2.06 Å, 3 Sr at 2.66–2.73 Å, 1 Ba at 2.80 Å
O ×18 at 0.9996 0.7463 0.2473; neighbours 2 Ti at 1.90–2.02 Å, 3 Sr at 2.69–2.82 Å, 1 Ba at 2.79 Å
O ×9 at 0.1639 0.5820 0.0825; neighbours 2 Ti at 1.88–2.02 Å, 1 Ba at 2.77 Å, 3 Sr at 2.78–2.79 Å
O ×9 at 0.1694 0.5847 0.5818; neighbours 1 Ti at 1.90 Å, 1 Mn at 1.95 Å, 4 Sr at 2.69–2.80 Å
O ×18 at 0.3341 0.9154 0.4143; neighbours 2 Ti at 1.89–1.99 Å, 4 Sr at 2.69–2.82 Å
O ×9 at 0.4996 0.7498 0.2479; neighbours 2 Ti at 1.88–2.00 Å, 4 Sr at 2.72–2.81 Å
Volume 471.6 Å³ per formula unit, formation energy -12952 kJ/mol

### BaSr7Mn2Ti6O20
Space group P1 (No. 1), 144 atoms in the conventional cell
Cell: a = 11.124 Å, b = 11.175 Å, c = 17.595 Å, α = 108.49 °, β = 108.41 °, γ = 90.01 °
Ba: neighbours 10 O at 2.69–2.98 Å
Sr: neighbours 9 to 10 O at 2.36–3.20 Å
Ti: neighbours 4 to 6 O at 1.80–2.44 Å
Mn: neighbours 4 O at 1.96–2.16 Å
O: neighbours 0 to 2 Ti at 1.80–2.44 Å, 1 to 4 Sr at 2.36–3.20 Å, 0 to 3 Ba at 2.69–2.98 Å, 0 to 2 Mn at 1.96–2.16 Å
Volume 489.0 Å³ per formula unit, formation energy -10796 kJ/mol